## Relaxed crystal structures (computed, machine-learned potential, ±1.2 kcal/mol per atom)

### Nd3Y
Space group P-6m2 (No. 187), 4 atoms in the conventional cell
Cell: a = 3.599 Å, c = 11.677 Å
Nd ×1 at 0.3333 0.6667 0.0000; neighbours 12 Nd at 3.59 Å
Nd ×2 at 0.6667 0.3333 0.7489; neighbours 3 Y at 3.57 Å, 9 Nd at 3.59 Å
Y ×1 at 0.0000 0.0000 0.5000; neighbours 6 Nd at 3.57 Å, 6 Y at 3.60 Å
Volume 131.0 Å³ per formula unit, formation energy 0 kcal/mol

---

### Fe3AlC
Space group Pm-3m (No. 221), 5 atoms in the conventional cell
Cell: a = 3.754 Å
Al ×1 at 0.0000 0.0000 0.0000; neighbours 12 Fe at 2.65 Å
Fe ×3 at 0.0000 0.5000 0.5000; neighbours 2 C at 1.88 Å, 8 Fe at 2.65 Å, 4 Al at 2.65 Å
C ×1 at 0.5000 0.5000 0.5000; neighbours 6 Fe at 1.88 Å
Volume 52.9 Å³ per formula unit, formation energy -9 kcal/mol
Same arrangement of atoms: Nd3AlC, NiMn3N, Dy3AlC, Lu3AlC

---

### SrH12Cl2O6
Space group P321 (No. 150), 21 atoms in the conventional cell
Cell: a = 7.905 Å, c = 4.070 Å
Sr ×1 at 0.0000 0.0000 0.0000; neighbours 9 O at 2.55–2.68 Å
H ×6 at 0.8880 0.6472 0.4841; neighbours 1 O at 0.97 Å
H ×6 at 0.9023 0.3466 0.9024; neighbours 1 O at 0.97 Å
Cl ×2 at 0.6667 0.3333 0.5833
O ×3 at 0.2214 0.2214 0.5000; neighbours 2 H at 0.97 Å, 2 Sr at 2.68 Å
O ×3 at 0.6777 0.6777 0.0000; neighbours 2 H at 0.97 Å, 1 Sr at 2.55 Å
Volume 220.2 Å³ per formula unit, formation energy -669 kcal/mol
Same arrangement of atoms: CaH12Cl2O6, CaH12Br2O6

---

### LiYbTl2
Space group Fm-3m (No. 225), 16 atoms in the conventional cell
Cell: a = 7.255 Å
Li ×4 at 0.0000 0.0000 0.0000; neighbours 8 Tl at 3.14 Å, 6 Yb at 3.63 Å
Yb ×4 at 0.0000 0.5000 0.0000; neighbours 8 Tl at 3.14 Å, 6 Li at 3.63 Å
Tl ×8 at 0.2500 0.2500 0.7500; neighbours 4 Yb at 3.14 Å, 4 Li at 3.14 Å
Volume 95.5 Å³ per formula unit, formation energy -36 kcal/mol
Same arrangement of atoms: Be2RhNi, PuAu2Hg, CaMgCd2, Mg2CeTm

## Relaxed crystal structure (±0.03 eV per atom)

W3Te2Se2S2
Space group P3m1 (No. 156), 9 atoms in the conventional cell
Cell: a = 3.307 Å, c = 28.509 Å
Te ×1 at 0.3333 0.6667 0.5086; neighbours 3 W at 2.69 Å, 6 Te at 3.31 Å
Te ×1 at 0.3333 0.6667 0.6410; neighbours 3 W at 2.68 Å, 6 Te at 3.31 Å
W ×1 at 0.0000 0.0000 0.1233; neighbours 6 Se at 2.53 Å
W ×1 at 0.0000 0.0000 0.5749; neighbours 6 Te at 2.68 Å, 6 W at 3.31 Å
W ×1 at 0.3333 0.6667 0.3427; neighbours 6 S at 2.44 Å
Se ×1 at 0.3333 0.6667 0.0651; neighbours 3 W at 2.53 Å
Se ×1 at 0.3333 0.6667 0.1816; neighbours 3 W at 2.53 Å
S ×1 at 0.0000 0.0000 0.3960; neighbours 3 W at 2.44 Å
S ×1 at 0.0000 0.0000 0.2895; neighbours 3 W at 2.44 Å
Volume 270.1 Å³ per formula unit, formation energy -4.21 eV per formula unit
Same arrangement of atoms: Mo3Te2Se2S2